Relaxed crystal structures (calculated, from a machine-learned potential, ±0.04 eV/atom)

### TlTbS2O9
Space group P2_1/c (No. 14), 52 atoms in the conventional cell
Cell: a = 9.843 Å, b = 8.917 Å, c = 10.277 Å, β = 118.29 °
Tb ×4 at 0.2545 0.6430 0.5085; neighbours 9 O at 2.33–2.70 Å
Tl ×4 at 0.7582 0.7344 0.7653; neighbours 8 O at 2.77–3.10 Å
S ×4 at 0.0578 0.8618 0.1651; neighbours 4 O at 1.47 Å
S ×4 at 0.4556 0.8379 0.8568; neighbours 4 O at 1.47 Å
O ×4 at 0.5314 0.2541 0.5134; neighbours 1 S at 1.48 Å, 1 Tb at 2.40 Å, 1 Tl at 2.93 Å
O ×4 at 0.0816 0.7750 0.2957; neighbours 1 S at 1.47 Å, 1 Tb at 2.35 Å, 1 Tl at 3.05 Å
O ×4 at 0.4402 0.7352 0.7392; neighbours 1 S at 1.47 Å, 1 Tb at 2.35 Å, 1 Tl at 3.01 Å
O ×4 at 0.3164 0.5679 0.3086; neighbours 1 S at 1.48 Å, 1 Tb at 2.50 Å, 1 Tl at 2.80 Å
O ×4 at 0.2514 0.9458 0.5226; neighbours 1 Tb at 2.70 Å
O ×4 at 0.0457 0.7618 0.0450; neighbours 1 S at 1.48 Å, 1 Tb at 2.41 Å, 1 Tl at 2.94 Å
O ×4 at 0.1908 0.9599 0.1981; neighbours 1 S at 1.47 Å, 1 Tb at 2.49 Å, 1 Tl at 2.77 Å
O ×4 at 0.9152 0.9485 0.1171; neighbours 1 S at 1.47 Å, 1 Tb at 2.33 Å, 1 Tl at 3.10 Å
O ×4 at 0.4060 0.4294 0.6018; neighbours 1 S at 1.47 Å, 1 Tb at 2.33 Å, 1 Tl at 3.10 Å
Volume 198.6 Å³ per formula unit, formation energy -1.778 eV/atom

---

### Te2SO7
Space group Pmn2_1 (No. 31), 20 atoms in the conventional cell
Cell: a = 8.819 Å, b = 6.935 Å, c = 4.621 Å
Te ×4 at 0.6999 0.3218 0.7488; neighbours 4 O at 1.89–2.25 Å
S ×2 at 0.5000 0.0226 0.1724; neighbours 4 O at 1.45–1.49 Å
O ×2 at 0.5000 0.8257 0.2800; neighbours 1 S at 1.45 Å
O ×4 at 0.7648 0.4068 0.1171; neighbours 2 Te at 1.89–2.00 Å
O ×4 at 0.3621 0.0522 0.9906; neighbours 1 S at 1.49 Å, 1 Te at 2.25 Å
O ×2 at 0.0000 0.8333 0.9051; neighbours 1 S at 1.47 Å
O ×2 at 0.0000 0.5903 0.3408; neighbours 2 Te at 1.91 Å
Volume 141.3 Å³ per formula unit, formation energy -1.287 eV/atom

---

### TeS4O14
Space group P1 (No. 1), 38 atoms in the conventional cell
Cell: a = 6.816 Å, b = 6.817 Å, c = 11.922 Å, α = 80.43 °, β = 80.30 °, γ = 77.23 °
Te ×1 at 0.0569 0.9341 0.2494; neighbours 4 O at 1.95–2.07 Å
Te ×1 at 0.9425 0.0619 0.7505; neighbours 4 O at 1.95–2.07 Å
S ×1 at 0.0790 0.5342 0.1437; neighbours 4 O at 1.41–1.58 Å
S ×1 at 0.5459 0.0723 0.6460; neighbours 4 O at 1.41–1.58 Å
S ×1 at 0.3111 0.8010 0.0005; neighbours 4 O at 1.40–1.65 Å
S ×1 at 0.1977 0.6902 0.4946; neighbours 4 O at 1.41–1.65 Å
S ×1 at 0.8119 0.3008 0.4973; neighbours 4 O at 1.41–1.65 Å
S ×1 at 0.6926 0.2001 0.9969; neighbours 4 O at 1.40–1.65 Å
S ×1 at 0.5080 0.7796 0.3160; neighbours 4 O at 1.41–1.59 Å
S ×1 at 0.9230 0.4667 0.8505; neighbours 4 O at 1.41–1.58 Å
O ×1 at 0.1186 0.3243 0.1833; neighbours 1 S at 1.41 Å
O ×1 at 0.3346 0.1149 0.6833; neighbours 1 S at 1.41 Å
O ×1 at 0.0868 0.6427 0.2490; neighbours 1 S at 1.57 Å, 1 Te at 1.95 Å
O ×1 at 0.2804 0.5733 0.0647; neighbours 2 S at 1.58–1.65 Å
O ×1 at 0.0964 0.3735 0.9034; neighbours 1 S at 1.41 Å
O ×1 at 0.7620 0.1776 0.1046; neighbours 1 S at 1.42 Å
O ×1 at 0.2326 0.4881 0.4725; neighbours 1 S at 1.41 Å
O ×1 at 0.6507 0.0922 0.7500; neighbours 1 S at 1.57 Å, 1 Te at 1.95 Å
O ×1 at 0.0513 0.8348 0.4213; neighbours 1 S at 1.52 Å, 1 Te at 2.05 Å
O ×1 at 0.5850 0.2692 0.5620; neighbours 2 S at 1.58–1.65 Å
O ×1 at 0.1575 0.9374 0.0753; neighbours 1 S at 1.51 Å, 1 Te at 2.07 Å
O ×1 at 0.1548 0.7385 0.6083; neighbours 1 S at 1.42 Å
O ×1 at 0.4890 0.2028 0.9889; neighbours 1 S at 1.40 Å
O ×1 at 0.8404 0.2262 0.3905; neighbours 1 S at 1.42 Å
O ×1 at 0.5338 0.5869 0.2816; neighbours 1 S at 1.41 Å
O ×1 at 0.5146 0.7963 0.0105; neighbours 1 S at 1.40 Å
O ×1 at 0.8454 0.0614 0.9211; neighbours 1 S at 1.53 Å, 1 Te at 2.03 Å
O ×1 at 0.3424 0.9351 0.2536; neighbours 1 S at 1.56 Å, 1 Te at 1.96 Å
O ×1 at 0.4072 0.7788 0.4462; neighbours 2 S at 1.59–1.65 Å
O ×1 at 0.9494 0.1580 0.5759; neighbours 1 S at 1.51 Å, 1 Te at 2.07 Å
O ×1 at 0.2473 0.8245 0.8908; neighbours 1 S at 1.42 Å
O ×1 at 0.8023 0.5080 0.5008; neighbours 1 S at 1.41 Å
O ×1 at 0.9070 0.6319 0.0903; neighbours 1 S at 1.41 Å
O ×1 at 0.9170 0.3549 0.7463; neighbours 1 S at 1.57 Å, 1 Te at 1.96 Å
O ×1 at 0.7221 0.4259 0.9299; neighbours 2 S at 1.58–1.65 Å
O ×1 at 0.6723 0.8792 0.3081; neighbours 1 S at 1.42 Å
O ×1 at 0.6448 0.8957 0.5975; neighbours 1 S at 1.41 Å
O ×1 at 0.8781 0.6766 0.8109; neighbours 1 S at 1.41 Å
Volume 263.9 Å³ per formula unit, formation energy -1.250 eV/atom

---

### TeSO5
Space group P-1 (No. 2), 56 atoms in the conventional cell
Cell: a = 8.175 Å, b = 8.318 Å, c = 11.736 Å, α = 82.54 °, β = 70.63 °, γ = 81.52 °
Te ×2 at 0.0655 0.8110 0.2395; neighbours 4 O at 1.85–2.17 Å
Te ×2 at 0.4514 0.2765 0.2728; neighbours 4 O at 1.89–2.13 Å
Te ×2 at 0.4244 0.6797 0.3431; neighbours 4 O at 1.88–2.15 Å
Te ×2 at 0.1016 0.2439 0.1540; neighbours 4 O at 1.88–2.18 Å
S ×2 at 0.8109 0.3968 0.3803; neighbours 4 O at 1.44–1.50 Å
S ×2 at 0.7461 0.8878 0.4577; neighbours 4 O at 1.43–1.53 Å
S ×2 at 0.3155 0.1542 0.8983; neighbours 4 O at 1.42–1.53 Å
S ×2 at 0.7243 0.3308 0.0220; neighbours 4 O at 1.44–1.52 Å
O ×2 at 0.8953 0.2395 0.3281; neighbours 1 S at 1.49 Å, 1 Te at 2.18 Å
O ×2 at 0.3623 0.5018 0.2846; neighbours 2 Te at 1.91 Å
O ×2 at 0.2457 0.2218 0.2551; neighbours 2 Te at 1.89–1.91 Å
O ×2 at 0.3289 0.1574 0.0245; neighbours 1 S at 1.53 Å, 1 Te at 2.07 Å
O ×2 at 0.0445 0.0288 0.1818; neighbours 2 Te at 1.85–1.88 Å
O ×2 at 0.8046 0.3773 0.5101; neighbours 1 S at 1.50 Å, 1 Te at 2.15 Å
O ×2 at 0.2695 0.8258 0.2805; neighbours 2 Te at 1.88–1.91 Å
O ×2 at 0.7019 0.8811 0.3489; neighbours 1 S at 1.45 Å
O ×2 at 0.4188 0.0138 0.8437; neighbours 1 S at 1.42 Å
O ×2 at 0.6285 0.4223 0.3788; neighbours 1 S at 1.48 Å
O ×2 at 0.3947 0.3081 0.8288; neighbours 1 S at 1.53 Å, 1 Te at 2.07 Å
O ×2 at 0.6720 0.0270 0.5255; neighbours 1 S at 1.43 Å
O ×2 at 0.7458 0.1989 0.9414; neighbours 1 S at 1.49 Å, 1 Te at 2.17 Å
O ×2 at 0.1308 0.1766 0.9127; neighbours 1 S at 1.45 Å
O ×2 at 0.5291 0.3577 0.0885; neighbours 1 S at 1.52 Å, 1 Te at 2.09 Å
O ×2 at 0.9459 0.8751 0.4167; neighbours 1 S at 1.53 Å, 1 Te at 2.09 Å
O ×2 at 0.9119 0.5263 0.3140; neighbours 1 S at 1.44 Å
O ×2 at 0.8034 0.2770 0.1165; neighbours 1 S at 1.45 Å
O ×2 at 0.7850 0.4760 0.9484; neighbours 1 S at 1.44 Å
O ×2 at 0.6987 0.7332 0.5396; neighbours 1 S at 1.52 Å, 1 Te at 2.13 Å
Volume 92.7 Å³ per formula unit, formation energy -1.288 eV/atom

---

### Te2SO7
Space group Pmn2_1 (No. 31), 20 atoms in the conventional cell
Cell: a = 8.698 Å, b = 6.882 Å, c = 4.522 Å
Te ×4 at 0.6949 0.3234 0.1763; neighbours 4 O at 1.91–2.32 Å
S ×2 at 0.5000 0.9875 0.7114; neighbours 4 O at 1.46–1.55 Å
O ×4 at 0.7855 0.5794 0.2816; neighbours 2 Te at 1.91–1.99 Å
O ×2 at 0.5000 0.4415 0.2704; neighbours 2 Te at 1.93 Å
O ×4 at 0.3603 0.0222 0.5418; neighbours 1 S at 1.46 Å
O ×2 at 0.0000 0.2058 0.3430; neighbours 1 S at 1.46 Å
O ×2 at 0.5000 0.1418 0.9608; neighbours 1 S at 1.55 Å, 2 Te at 2.32 Å
Volume 135.3 Å³ per formula unit, formation energy -1.268 eV/atom

---

### ThTeSO7
Space group P2_1/c (No. 14), 40 atoms in the conventional cell
Cell: a = 7.506 Å, b = 13.775 Å, c = 5.622 Å, β = 109.56 °
Th ×4 at 0.9105 0.3669 0.0803; neighbours 9 O at 2.20–2.63 Å
Te ×4 at 0.2391 0.3738 0.7720; neighbours 3 O at 1.83–1.90 Å
S ×4 at 0.6132 0.3619 0.3929; neighbours 4 O at 1.44–1.51 Å
O ×4 at 0.0891 0.4147 0.4582; neighbours 1 Te at 1.83 Å, 1 Th at 2.20 Å
O ×4 at 0.4217 0.3259 0.3232; neighbours 1 S at 1.44 Å
O ×4 at 0.6803 0.4012 0.6494; neighbours 1 S at 1.46 Å, 1 Th at 2.51 Å
O ×4 at 0.6345 0.4344 0.2085; neighbours 1 S at 1.49 Å, 1 Th at 2.58 Å
O ×4 at 0.7443 0.2822 0.3689; neighbours 1 S at 1.51 Å, 2 Th at 2.49–2.63 Å
O ×4 at 0.1364 0.4586 0.9551; neighbours 1 Te at 1.88 Å, 2 Th at 2.40–2.43 Å
O ×4 at 0.0698 0.2803 0.8230; neighbours 1 Te at 1.90 Å, 2 Th at 2.47–2.51 Å
Volume 136.9 Å³ per formula unit, formation energy -2.308 eV/atom